## Relaxed crystal structure (calculated, ±0.03 eV per atom)

CrFe2O5
Space group C2/c (No. 15), 32 atoms in the conventional cell
Cell: a = 9.962 Å, b = 4.983 Å, c = 6.889 Å, β = 111.51 °
Cr ×4 at 0.5000 0.5000 0.0000
Fe ×8 at 0.1336 0.5085 0.7268
O ×8 at 0.3185 0.3554 0.8552
O ×8 at 0.0827 0.6652 0.9512
O ×4 at 0.0000 0.1800 0.7500
Volume 79.5 Å³ per formula unit, formation energy -14.32 eV per formula unit